# Crystal structures (calculated, from a machine-learned potential, ±0.05 eV per atom)

### Mg14AlB
Space group P1 (No. 1), 16 atoms in the conventional cell
Cell: a = 5.891 Å, b = 6.353 Å, c = 9.578 Å, α = 89.68 °, β = 88.14 °, γ = 74.17 °
Mg ×1 at 0.8676 0.4686 0.4029; neighbours 11 Mg at 3.07–3.25 Å
Mg ×1 at 0.8777 0.9595 0.3925; neighbours 10 Mg at 2.96–3.22 Å
Mg ×1 at 0.3177 0.3929 0.8815; neighbours 1 B at 2.54 Å, 2 Al at 2.82–3.13 Å, 8 Mg at 3.02–3.32 Å
Mg ×1 at 0.4202 0.3267 0.3371; neighbours 11 Mg at 3.07–3.28 Å
Mg ×1 at 0.1474 0.8908 0.8726; neighbours 1 B at 2.41 Å, 1 Al at 2.84 Å, 7 Mg at 3.01–3.24 Å
Mg ×1 at 0.4178 0.8385 0.3472; neighbours 10 Mg at 3.02–3.25 Å
Mg ×1 at 0.6452 0.2407 0.6309; neighbours 1 Al at 2.77 Å, 9 Mg at 2.96–3.36 Å
Mg ×1 at 0.6609 0.0077 0.0267; neighbours 1 B at 2.52 Å, 1 Al at 3.02 Å, 8 Mg at 3.03–3.48 Å
Mg ×1 at 0.6656 0.7462 0.7208; neighbours 1 B at 2.47 Å, 1 Al at 2.94 Å, 7 Mg at 3.22–3.42 Å
Mg ×1 at 0.6288 0.5520 0.0988; neighbours 1 B at 2.46 Å, 1 Al at 2.75 Å, 9 Mg at 3.02–3.48 Å
Mg ×1 at 0.1837 0.1371 0.6078; neighbours 11 Mg at 2.98–3.42 Å, 1 Al at 3.12 Å
Mg ×1 at 0.1025 0.1652 0.1396; neighbours 1 Al at 3.05 Å, 11 Mg at 3.07–3.31 Å
Mg ×1 at 0.2021 0.6337 0.5970; neighbours 11 Mg at 3.07–3.26 Å
Mg ×1 at 0.0918 0.6625 0.1485; neighbours 1 B at 2.41 Å, 11 Mg at 3.03–3.21 Å
Al ×1 at 0.8628 0.3309 0.8670; neighbours 1 B at 2.18 Å, 9 Mg at 2.75–3.13 Å
B ×1 at 0.9083 0.6469 0.9292; neighbours 1 Al at 2.18 Å, 6 Mg at 2.41–2.54 Å
Volume 344.7 Å³ per formula unit, formation energy 1.59 eV per formula unit

### Tm2ZnIn
Space group Fm-3m (No. 225), 16 atoms in the conventional cell
Cell: a = 7.193 Å
Tm ×8 at 0.2500 0.7500 0.2500; neighbours 4 In at 3.11 Å, 4 Zn at 3.11 Å, 6 Tm at 3.60 Å
Zn ×4 at 0.0000 0.5000 0.0000; neighbours 8 Tm at 3.11 Å
In ×4 at 0.5000 0.0000 0.5000; neighbours 8 Tm at 3.11 Å
Volume 93.0 Å³ per formula unit, formation energy -1.89 eV per formula unit
Same arrangement of atoms: MgDy2Tl, MgPm2Sn, Ho2RuZn, Sr2TlPb

### BaF3
Space group Pmmn (No. 59), 8 atoms in the conventional cell, origin choice 2
Cell: a = 4.417 Å, b = 4.659 Å, c = 6.365 Å
Ba ×2 at 0.7500 0.7500 0.2823; neighbours 10 F at 2.62–2.80 Å
F ×2 at 0.7500 0.2500 0.4709; neighbours 4 Ba at 2.62–2.71 Å
F ×4 at 0.7500 0.5497 0.8673; neighbours 3 Ba at 2.78–2.80 Å
Volume 65.5 Å³ per formula unit, formation energy -12.00 eV per formula unit